# Relaxed crystal structures (calculated, machine-learned potential, ±5 kJ/mol per atom)

PmHo3
Space group Pm-3m (No. 221), 4 atoms in the conventional cell
Cell: a = 4.969 Å
Pm ×1 at 0.0000 0.0000 0.0000; neighbours 12 Ho at 3.51 Å, 6 Pm at 4.97 Å
Ho ×3 at 0.5000 0.5000 0.0000; neighbours 8 Ho at 3.51 Å, 4 Pm at 3.51 Å
Volume 122.7 Å³ per formula unit, formation energy 11 kJ/mol
Same arrangement of atoms: DyTl3, GdSn3, NpCo3, CsYb3

---

Pm3Ho
Space group P6_3/mmc (No. 194), 8 atoms in the conventional cell
Cell: a = 7.188 Å, c = 5.757 Å
Pm ×6 at 0.3354 0.1677 0.7500; neighbours 4 Ho at 3.54–3.59 Å, 8 Pm at 3.56–3.62 Å
Ho ×2 at 0.6667 0.3333 0.2500; neighbours 12 Pm at 3.54–3.59 Å
Volume 128.8 Å³ per formula unit, formation energy 6 kJ/mol
Same arrangement of atoms: CaPr3, Hg3In, Y3Tm, Pb3Te

---

Pm3Ho
Space group I4/mmm (No. 139), 8 atoms in the conventional cell
Cell: a = 5.027 Å, c = 10.055 Å
Pm ×4 at 0.5000 0.0000 0.7500; neighbours 8 Pm at 3.55 Å, 4 Ho at 3.56 Å
Pm ×2 at 0.0000 0.0000 0.5000; neighbours 4 Ho at 3.55 Å, 8 Pm at 3.56 Å
Ho ×2 at 0.0000 0.0000 0.0000; neighbours 12 Pm at 3.55 Å
Volume 127.1 Å³ per formula unit, formation energy 8 kJ/mol
Same arrangement of atoms: Ir3Rh, Mg3Ru, AgAu3, YbAc3

---

PmHoRh2
Space group Fm-3m (No. 225), 16 atoms in the conventional cell
Cell: a = 6.833 Å
Pm ×4 at 0.0000 0.5000 0.5000; neighbours 8 Rh at 2.96 Å, 6 Ho at 3.42 Å, 12 Pm at 4.83 Å
Ho ×4 at 0.5000 0.5000 0.5000; neighbours 8 Rh at 2.96 Å, 6 Pm at 3.42 Å
Rh ×8 at 0.2500 0.2500 0.2500; neighbours 4 Ho at 2.96 Å, 4 Pm at 2.96 Å, 6 Rh at 3.42 Å
Volume 79.8 Å³ per formula unit, formation energy -307 kJ/mol
Same arrangement of atoms: YCu2In, LiYbPd2, SmAg2Al

---

PmHoTl2
Space group Fm-3m (No. 225), 16 atoms in the conventional cell
Cell: a = 7.552 Å
Pm ×4 at 0.5000 0.0000 0.5000; neighbours 8 Tl at 3.27 Å, 6 Ho at 3.78 Å
Ho ×4 at 0.5000 0.0000 0.0000; neighbours 8 Tl at 3.27 Å, 6 Pm at 3.78 Å
Tl ×8 at 0.7500 0.2500 0.7500; neighbours 4 Ho at 3.27 Å, 4 Pm at 3.27 Å
Volume 107.7 Å³ per formula unit, formation energy -208 kJ/mol
Same arrangement of atoms: YbPmZn2, SrMgHg2, Li2EuSn, NaSrAu2

---

PmHoZn2
Space group Fm-3m (No. 225), 16 atoms in the conventional cell
Cell: a = 7.142 Å
Pm ×4 at 0.5000 0.0000 0.0000; neighbours 8 Zn at 3.09 Å, 6 Ho at 3.57 Å
Ho ×4 at 0.0000 0.0000 0.0000; neighbours 8 Zn at 3.09 Å, 6 Pm at 3.57 Å
Zn ×8 at 0.7500 0.2500 0.2500; neighbours 4 Ho at 3.09 Å, 4 Pm at 3.09 Å
Volume 91.1 Å³ per formula unit, formation energy -139 kJ/mol
Same arrangement of atoms: NaEuTl2, YLuIn2, CaPmCd2, CaNdCd2

---

PrHo3
Space group I4/mmm (No. 139), 8 atoms in the conventional cell
Cell: a = 4.996 Å, c = 9.933 Å
Pr ×2 at 0.5000 0.5000 0.5000; neighbours 12 Ho at 3.52 Å, 4 Pr at 5.00 Å
Ho ×4 at 0.0000 0.5000 0.2500; neighbours 8 Ho at 3.52 Å, 4 Pr at 3.52 Å
Ho ×2 at 0.0000 0.0000 0.5000; neighbours 8 Ho at 3.52 Å, 4 Pr at 3.53 Å
Volume 124.0 Å³ per formula unit, formation energy 13 kJ/mol
Same arrangement of atoms: Pm3Pr, NaCu3, La3Ac, ScRu3

---

PrHo3
Space group P6_3/mmc (No. 194), 8 atoms in the conventional cell
Cell: a = 7.141 Å, c = 5.673 Å
Pr ×2 at 0.6667 0.3333 0.2500; neighbours 12 Ho at 3.52–3.57 Å, 6 Pr at 5.00 Å
Ho ×6 at 0.8347 0.6694 0.7500; neighbours 8 Ho at 3.50–3.60 Å, 4 Pr at 3.52–3.57 Å
Volume 125.3 Å³ per formula unit, formation energy 6 kJ/mol
Same arrangement of atoms: ErHg3, PuHf3, LaTb3, WRu3